# Crystal structures (computed, ±1.2 kcal/mol per atom)

VNiP
Space group Pnma (No. 62), 12 atoms in the conventional cell
Cell: a = 5.887 Å, b = 3.481 Å, c = 6.814 Å
V ×4 at 0.5267 0.2500 0.8368; neighbours 5 P at 2.44–2.55 Å, 6 Ni at 2.69–2.82 Å, 6 V at 2.84–3.48 Å
Ni ×4 at 0.6447 0.2500 0.4350; neighbours 4 P at 2.22–2.26 Å, 2 Ni at 2.59 Å, 6 V at 2.69–2.82 Å
P ×4 at 0.2685 0.2500 0.3725; neighbours 4 Ni at 2.22–2.26 Å, 5 V at 2.44–2.55 Å
Volume 34.9 Å³ per formula unit, formation energy −56 kcal/mol

V2NiP
Space group P4/mmm (No. 123), 4 atoms in the conventional cell
Cell: a = 3.528 Å, c = 3.811 Å
V ×2 at 0.0000 0.5000 0.5000; neighbours 10 V at 2.49–3.81 Å, 4 P at 2.60 Å, 4 Ni at 2.60 Å
Ni ×1 at 0.0000 0.0000 0.0000; neighbours 4 P at 2.49 Å, 8 V at 2.60 Å
P ×1 at 0.5000 0.5000 0.0000; neighbours 4 Ni at 2.49 Å, 8 V at 2.60 Å
Volume 47.4 Å³ per formula unit, formation energy −41 kcal/mol

WNiP8
Space group P-31c (No. 163), 20 atoms in the conventional cell
Cell: a = 6.199 Å, c = 8.734 Å
Ni ×2 at 0.0000 0.0000 0.5000; neighbours 6 P at 2.30 Å
P ×4 at 0.6667 0.3333 0.5370; neighbours 3 P at 2.23 Å, 1 W at 2.51 Å
P ×12 at 0.7237 0.0447 0.6529; neighbours 2 P at 2.22 Å, 1 Ni at 2.30 Å, 1 W at 2.53 Å
W ×2 at 0.3333 0.6667 0.7500; neighbours 8 P at 2.51–2.53 Å
Volume 145.3 Å³ per formula unit, formation energy −66 kcal/mol